Crystal structures of ErCrO4 (computed, from a machine-learned potential, ±0.9 kcal/mol)

1) I4_1/a, 68.8 Å³ per formula unit, relative energy 0.1 kcal/mol; a = 4.969 Å, c = 11.155 Å; origin choice 2
   Er (0.500, 0.750, 0.125): 8 O at 2.30–2.37 Å
   Cr (0.000, 0.250, 0.125): 4 O at 1.71 Å
   O (0.145, 0.991, 0.203): 1 Cr at 1.71 Å, 2 Er at 2.30–2.37 Å
2) I4_1/amd, 77.6 Å³ per formula unit, relative energy 0.0 kcal/mol; a = 7.074 Å, c = 6.203 Å; origin choice 2
   Er (0.000, 0.250, 0.875): 8 O at 2.28–2.40 Å
   Cr (0.500, 0.250, 0.125): 4 O at 1.70 Å
   O (0.500, 0.934, 0.699): 1 Cr at 1.70 Å, 2 Er at 2.28–2.40 Å

---

Crystal structures of ErCuSi (±0.5 kcal/mol)

1) P6_3/mmc, 53.5 Å³ per formula unit, relative energy 0.0 kcal/mol; a = 4.122 Å, c = 7.277 Å
   Er (0.000, 0.000, 0.500): 6 Cu at 3.00 Å, 6 Si at 3.00 Å, 8 Er at 3.64–4.12 Å
   Cu (0.333, 0.667, 0.250): 3 Si at 2.38 Å, 6 Er at 3.00 Å
   Si (0.667, 0.333, 0.250): 3 Cu at 2.38 Å, 6 Er at 3.00 Å

2) P-6m2, 53.2 Å³ per formula unit, relative energy 3.0 kcal/mol; a = 4.113 Å, c = 3.633 Å
   Er (0.667, 0.333, 0.500): 6 Si at 2.99 Å, 6 Cu at 2.99 Å, 8 Er at 3.63–4.11 Å
   Cu (0.000, 0.000, 0.000): 3 Si at 2.37 Å, 6 Er at 2.99 Å
   Si (0.333, 0.667, 0.000): 3 Cu at 2.37 Å, 6 Er at 2.99 Å